## Crystal structure (computed, from a machine-learned potential, ±1.2 kcal/mol per atom)

### BaCu2H2Ge3O10
Space group Cmcm (No. 63), 72 atoms in the conventional cell
Cell: a = 5.585 Å, b = 10.870 Å, c = 13.570 Å
Ba ×4 at 0.5000 0.3305 0.7500
Cu ×8 at 0.2500 0.2500 0.0000
Ge ×8 at 0.5000 0.0268 0.8770
Ge ×4 at 0.5000 0.5000 0.0000
H ×8 at 0.5000 0.3100 0.1903
O ×8 at 0.5000 0.1799 0.9153
O ×8 at 0.5000 0.3480 0.0576
O ×16 at 0.2578 0.4441 0.9073
O ×4 at 0.5000 0.0508 0.7500
O ×4 at 0.5000 0.2586 0.2500
Volume 205.9 Å³ per formula unit, formation energy -751 kcal/mol